Crystal structures of SrSi2 (calculated, ±7 meV/atom)

a) P4_132, 68.8 Å³ per formula unit, relative energy 0 meV/atom; a = 6.504 Å
   Sr (0.875, 0.125, 0.625): 14 Si at 3.24–3.81 Å, 6 Sr at 3.98 Å
   Si (0.673, 0.673, 0.673): 3 Si at 2.38 Å, 7 Sr at 3.24–3.81 Å
b) I4_1/amd, 67.0 Å³ per formula unit, relative energy 17 meV/atom; a = 4.414 Å, c = 13.764 Å; origin choice 2
   Sr (0.500, 0.250, 0.625): 12 Si at 3.17–3.33 Å, 8 Sr at 4.09–4.41 Å
   Si (0.000, 0.750, 0.709): 3 Si at 2.32–2.47 Å, 6 Sr at 3.17–3.33 Å
c) P4_332, 68.9 Å³ per formula unit, relative energy 0 meV/atom; a = 6.506 Å
   Sr (0.125, 0.875, 0.375): 14 Si at 3.24–3.81 Å, 6 Sr at 3.98 Å
   Si (0.327, 0.327, 0.327): 3 Si at 2.38 Å, 7 Sr at 3.24–3.81 Å

Crystal structures of SrSiO3 (±3 kJ/mol)

A) P-1, 69.8 Å³ per formula unit, relative energy 8.2 kJ/mol; a = 6.906 Å, b = 6.924 Å, c = 9.654 Å, α = 69.6 °, β = 83.2 °, γ = 75.5 °
   Sr: 7 to 9 O at 2.44–3.37 Å
   Si: 4 O at 1.59–1.68 Å
   O: 1 to 2 Si at 1.59–1.68 Å, 1 to 3 Sr at 2.44–3.37 Å
B) Pm-3m, 48.1 Å³ per formula unit, relative energy 128.0 kJ/mol; a = 3.638 Å
   Sr: 12 O at 2.57 Å
   Si: 6 O at 1.82 Å
   O: 2 Si at 1.82 Å, 4 Sr at 2.57 Å
C) Pc, 94.8 Å³ per formula unit, relative energy 462.6 kJ/mol; a = 5.035 Å, b = 10.272 Å, c = 7.332 Å, β = 90.2 °
   Sr: 5 to 8 O at 2.42–2.83 Å
   Si: 2 to 4 O at 1.56–1.70 Å
   O: 1 Si at 1.56–1.70 Å, 2 to 3 Sr at 2.42–2.83 Å, 0 to 1 O at 1.58 Å
D) C2/c, 73.5 Å³ per formula unit, relative energy 0.0 kJ/mol; a = 12.292 Å, b = 7.120 Å, c = 10.842 Å, β = 111.6 °
   Sr: 8 O at 2.45–2.72 Å
   Si: 4 O at 1.59–1.67 Å
   O: 1 to 2 Si at 1.59–1.67 Å, 2 to 3 Sr at 2.45–2.72 Å

Crystal structures of SrSm2O4 (±5 kJ/mol)

A) Cmcm, 109.1 Å³ per formula unit, energy above the lowest 19.6 kJ/mol
   Sr: 8 O at 2.44–3.08 Å
   Sm: 6 O at 2.24–2.42 Å
   O: 4 Sm at 2.42 Å, 2 Sr at 3.08 Å
   O: 2 Sm at 2.24 Å, 2 Sr at 2.44 Å
   O: 3 Sm at 2.33–2.35 Å, 2 Sr at 2.70 Å

B) Pnma, 106.3 Å³ per formula unit, energy above the lowest 0.0 kJ/mol
   Sr: 8 O at 2.64–2.97 Å
   Sm: 7 O at 2.29–3.19 Å
   Sm: 6 O at 2.24–2.42 Å
   O: 3 Sm at 2.24–2.29 Å, 2 Sr at 2.69–2.97 Å
   O: 3 Sm at 2.31–2.38 Å, 2 Sr at 2.64 Å
   O: 4 Sm at 2.39–3.19 Å, 2 Sr at 2.65 Å
   O: 3 Sm at 2.28–2.37 Å, 2 Sr at 2.69 Å

C) Fd-3m, 123.3 Å³ per formula unit, energy above the lowest 19.0 kJ/mol
   Sr: 4 O at 2.43 Å
   Sm: 6 O at 2.34 Å
   O: 3 Sm at 2.34 Å, 1 Sr at 2.43 Å